Relaxed crystal structures (calculated, ±3 kJ/mol per atom)

CaB4O7
Space group Pmn2_1 (No. 31), 24 atoms in the conventional cell
Cell: a = 10.538 Å, b = 4.346 Å, c = 4.170 Å
Ca ×2 at 0.5000 0.3017 0.6038; neighbours 13 O at 2.41–3.07 Å
B ×4 at 0.7494 0.6783 0.6132; neighbours 4 O at 1.42–1.53 Å
B ×4 at 0.8794 0.1735 0.5914; neighbours 4 O at 1.44–1.53 Å
O ×4 at 0.3628 0.1486 0.1687; neighbours 2 B at 1.43–1.45 Å, 2 Ca at 2.41–2.84 Å
O ×4 at 0.3668 0.7776 0.7494; neighbours 2 B at 1.42–1.45 Å, 2 Ca at 2.57–2.74 Å
O ×2 at 0.0000 0.2854 0.7019; neighbours 2 B at 1.44 Å, 3 Ca at 2.46–3.07 Å
O ×4 at 0.7744 0.3620 0.7534; neighbours 3 B at 1.52–1.53 Å, 1 Ca at 2.97 Å
Volume 95.5 Å³ per formula unit, formation energy -3407 kJ/mol

CaB2O6
Space group P2_1/c (No. 14), 72 atoms in the conventional cell
Cell: a = 7.237 Å, b = 12.652 Å, c = 10.731 Å, β = 124.80 °
Ca ×4 at 0.0963 0.2763 0.8535; neighbours 9 O at 2.39–2.75 Å
Ca ×4 at 0.4529 0.0703 0.1590; neighbours 9 O at 2.33–2.86 Å
B ×4 at 0.9457 0.4922 0.6546; neighbours 4 O at 1.41–1.48 Å
B ×4 at 0.6692 0.3508 0.5060; neighbours 4 O at 1.44–1.49 Å
B ×4 at 0.5592 0.3057 0.2550; neighbours 4 O at 1.40–1.50 Å
B ×4 at 0.8209 0.1866 0.4760; neighbours 4 O at 1.43–1.53 Å
O ×4 at 0.7415 0.4431 0.6076; neighbours 2 B at 1.41–1.48 Å, 2 Ca at 2.45–2.86 Å
O ×4 at 0.1407 0.4243 0.7277; neighbours 1 B at 1.44 Å, 2 Ca at 2.44–2.75 Å
O ×4 at 0.5981 0.3879 0.3551; neighbours 2 B at 1.40–1.47 Å, 1 Ca at 2.33 Å
O ×4 at 0.4401 0.3276 0.0947; neighbours 1 B at 1.44 Å, 1 O at 1.54 Å, 1 Ca at 2.44 Å
O ×4 at 0.0183 0.3746 0.0284; neighbours 1 B at 1.43 Å, 1 Ca at 2.57 Å
O ×4 at 0.3292 0.2584 0.1526; neighbours 1 B at 1.50 Å, 1 O at 1.54 Å, 2 Ca at 2.53–2.65 Å
O ×4 at 0.8408 0.2703 0.5733; neighbours 2 B at 1.43 Å, 1 Ca at 2.47 Å
O ×4 at 0.7311 0.2266 0.3169; neighbours 2 B at 1.43–1.53 Å, 2 Ca at 2.44–2.63 Å
O ×4 at 0.4490 0.1836 0.9725; neighbours 1 B at 1.49 Å, 2 Ca at 2.41–2.45 Å
O ×4 at 0.6363 0.1118 0.4159; neighbours 1 B at 1.45 Å, 1 Ca at 2.34 Å
O ×4 at 0.0591 0.0775 0.9415; neighbours 1 B at 1.48 Å, 1 O at 1.54 Å, 2 Ca at 2.45–2.75 Å
O ×4 at 0.9960 0.0958 0.7801; neighbours 1 B at 1.43 Å, 1 O at 1.54 Å, 1 Ca at 2.39 Å
Volume 100.9 Å³ per formula unit, formation energy -1640 kJ/mol

CaB3O6
Space group Pna2_1 (No. 33), 40 atoms in the conventional cell
Cell: a = 13.560 Å, b = 6.867 Å, c = 4.391 Å
Ca ×4 at 0.5941 0.7755 0.9772; neighbours 8 O at 2.31–2.93 Å
B ×4 at 0.7658 0.8919 0.3423; neighbours 3 O at 1.37 Å
B ×4 at 0.9217 0.7806 0.5467; neighbours 4 O at 1.43–1.49 Å
B ×4 at 0.8559 0.6461 0.0556; neighbours 4 O at 1.43–1.48 Å
O ×4 at 0.8521 0.9410 0.4847; neighbours 2 B at 1.37–1.48 Å, 1 Ca at 2.41 Å
O ×4 at 0.7660 0.7643 0.1036; neighbours 2 B at 1.37–1.48 Å, 1 Ca at 2.40 Å
O ×4 at 0.9030 0.6109 0.3549; neighbours 2 B at 1.46–1.48 Å, 1 Ca at 2.36 Å
O ×4 at 0.6745 0.9566 0.4270; neighbours 2 B at 1.37–1.48 Å, 2 Ca at 2.58–2.93 Å
O ×4 at 0.9276 0.7360 0.8635; neighbours 2 B at 1.43 Å, 1 Ca at 2.31 Å
O ×4 at 0.0238 0.8289 0.4494; neighbours 1 B at 1.49 Å, 2 Ca at 2.39–2.61 Å
Volume 102.2 Å³ per formula unit, formation energy -2600 kJ/mol

CaB6O10
Space group P2_1/c (No. 14), 68 atoms in the conventional cell
Cell: a = 9.768 Å, b = 8.670 Å, c = 9.060 Å, β = 116.72 °
Ca ×4 at 0.2201 0.8828 0.4610; neighbours 8 O at 2.30–2.92 Å
B ×4 at 0.9173 0.7362 0.6216; neighbours 3 O at 1.36 Å
B ×4 at 0.4990 0.7730 0.0591; neighbours 3 O at 1.35–1.37 Å
B ×4 at 0.0820 0.9749 0.7646; neighbours 4 O at 1.46–1.48 Å
B ×4 at 0.4441 0.8804 0.2808; neighbours 4 O at 1.45–1.47 Å
B ×4 at 0.6757 0.5536 0.7468; neighbours 3 O at 1.36–1.38 Å
B ×4 at 0.2170 0.0306 0.0632; neighbours 3 O at 1.36–1.39 Å
O ×4 at 0.8048 0.0344 0.3020; neighbours 2 B at 1.36–1.48 Å, 1 Ca at 2.38 Å
O ×4 at 0.4301 0.6910 0.9183; neighbours 2 B at 1.35–1.45 Å, 1 Ca at 2.34 Å
O ×4 at 0.0242 0.3660 0.2502; neighbours 2 B at 1.36–1.47 Å, 1 Ca at 2.30 Å
O ×4 at 0.9472 0.6106 0.1495; neighbours 2 B at 1.36–1.46 Å, 1 Ca at 2.47 Å
O ×4 at 0.3728 0.1373 0.8971; neighbours 2 B at 1.37 Å
O ×4 at 0.8305 0.6835 0.4645; neighbours 2 B at 1.37–1.39 Å
O ×4 at 0.6805 0.4945 0.2800; neighbours 2 B at 1.36–1.47 Å, 1 Ca at 2.92 Å
O ×4 at 0.5959 0.9516 0.3372; neighbours 2 B at 1.36–1.47 Å, 1 Ca at 2.38 Å
O ×4 at 0.5780 0.2700 0.3476; neighbours 2 B at 1.36–1.45 Å, 1 Ca at 2.36 Å
O ×4 at 0.8458 0.4231 0.5631; neighbours 2 B at 1.39–1.47 Å, 1 Ca at 2.71 Å
Volume 171.3 Å³ per formula unit, formation energy -4697 kJ/mol

Relaxed crystal structures (±0.03 eV per atom)

CaB2O10
Space group P1 (No. 1), 26 atoms in the conventional cell
Cell: a = 5.818 Å, b = 6.828 Å, c = 10.594 Å, α = 82.85 °, β = 88.86 °, γ = 88.88 °
Ca ×1 at 0.1277 0.2463 0.0085
Ca ×1 at 0.8745 0.7526 0.9916
B ×1 at 0.6311 0.4045 0.8855
B ×1 at 0.6192 0.0830 0.1243
B ×1 at 0.3704 0.5946 0.1146
B ×1 at 0.3835 0.9163 0.8757
O ×1 at 0.8374 0.4475 0.9055
O ×1 at 0.8256 0.0428 0.0941
O ×1 at 0.1641 0.5512 0.0948
O ×1 at 0.1770 0.9559 0.9061
O ×1 at 0.8601 0.4551 0.3624
O ×1 at 0.8740 0.3062 0.3122
O ×1 at 0.1403 0.5442 0.6379
O ×1 at 0.1261 0.6924 0.6887
O ×1 at 0.6401 0.6428 0.5891
O ×1 at 0.9531 0.1249 0.6214
O ×1 at 0.3608 0.3611 0.4100
O ×1 at 0.0426 0.8734 0.3814
O ×1 at 0.4263 0.3602 0.8742
O ×1 at 0.4145 0.1279 0.1451
O ×1 at 0.5750 0.6394 0.1256
O ×1 at 0.5884 0.8722 0.8547
O ×1 at 0.7796 0.2103 0.6494
O ×1 at 0.5970 0.8129 0.5502
O ×1 at 0.2156 0.7925 0.3482
O ×1 at 0.3963 0.1898 0.4487
Volume 208.7 Å³ per formula unit, formation energy -19.29 eV per formula unit

Ca2B8O15
Space group P-1 (No. 2), 50 atoms in the conventional cell
Cell: a = 6.451 Å, b = 9.385 Å, c = 9.709 Å, α = 64.75 °, β = 89.64 °, γ = 79.71 °
Ca ×2 at 0.4773 0.2022 0.2479
Ca ×2 at 0.1623 0.1764 0.8218
B ×2 at 0.7593 0.0482 0.7813
B ×2 at 0.4136 0.3971 0.8665
B ×2 at 0.7605 0.4593 0.8423
B ×2 at 0.8100 0.2481 0.5188
B ×2 at 0.9257 0.4014 0.2592
B ×2 at 0.9365 0.1735 0.1823
B ×2 at 0.7259 0.1713 0.9733
B ×2 at 0.4698 0.1595 0.5690
O ×2 at 0.5427 0.5070 0.8417
O ×2 at 0.4954 0.2373 0.9525
O ×2 at 0.8459 0.3009 0.8913
O ×2 at 0.8589 0.5845 0.7899
O ×2 at 0.3994 0.0486 0.5090
O ×2 at 0.7811 0.0427 0.9312
O ×2 at 0.8531 0.8852 0.7937
O ×2 at 0.8701 0.1691 0.6731
O ×2 at 0.6188 0.2372 0.4665
O ×2 at 0.9401 0.3335 0.4226
O ×2 at 0.7932 0.1008 0.1393
O ×2 at 0.2866 0.2679 0.5788
O ×2 at 0.5394 0.0735 0.7285
O ×2 at 0.2107 0.4356 0.8114
O ×2 at 0.8391 0.3034 0.2004
Volume 260.8 Å³ per formula unit, formation energy -68.46 eV per formula unit

CaB2Si2O8
Space group Pnma (No. 62), 52 atoms in the conventional cell
Cell: a = 8.025 Å, b = 7.700 Å, c = 8.730 Å
Ca ×4 at 0.6151 0.2500 0.4242
Si ×8 at 0.0528 0.0554 0.6923
B ×8 at 0.7588 0.5793 0.5811
O ×4 at 0.8167 0.2500 0.0710
O ×4 at 0.4858 0.2500 0.8373
O ×8 at 0.3988 0.9212 0.8125
O ×8 at 0.6920 0.0023 0.9327
O ×8 at 0.6266 0.0428 0.6351
Volume 134.9 Å³ per formula unit, formation energy -40.80 eV per formula unit

Ca4B5Si3O20
Space group P1 (No. 1), 32 atoms in the conventional cell
Cell: a = 4.895 Å, b = 7.627 Å, c = 9.302 Å, α = 89.68 °, β = 89.24 °, γ = 89.72 °
Ca ×1 at 0.0056 0.6140 0.1750
Ca ×1 at 0.0040 0.1301 0.3319
Ca ×1 at 0.9974 0.3846 0.8316
Ca ×1 at 0.9780 0.8777 0.6637
Si ×1 at 0.5293 0.2531 0.0889
Si ×1 at 0.5378 0.2479 0.5829
Si ×1 at 0.4519 0.7435 0.9164
B ×1 at 0.5725 0.8966 0.1875
B ×1 at 0.4434 0.4143 0.3296
B ×1 at 0.4247 0.0916 0.8300
B ×1 at 0.5509 0.6035 0.6616
B ×1 at 0.5069 0.7409 0.4047
O ×1 at 0.2851 0.8855 0.3956
O ×1 at 0.7732 0.3854 0.0547
O ×1 at 0.7817 0.1136 0.5526
O ×1 at 0.2164 0.6056 0.9468
O ×1 at 0.2686 0.8970 0.2353
O ×1 at 0.7486 0.3991 0.3067
O ×1 at 0.7324 0.0911 0.8124
O ×1 at 0.2456 0.5976 0.6849
O ×1 at 0.3605 0.5896 0.3520
O ×1 at 0.6596 0.0769 0.1638
O ×1 at 0.6670 0.4286 0.6445
O ×1 at 0.3119 0.9186 0.8462
O ×1 at 0.6182 0.7925 0.0592
O ×1 at 0.3566 0.2944 0.4444
O ×1 at 0.3494 0.2028 0.9501
O ×1 at 0.6133 0.7257 0.5471
O ×1 at 0.7133 0.8139 0.3051
O ×1 at 0.3092 0.3429 0.2006
O ×1 at 0.3135 0.1688 0.6992
O ×1 at 0.6738 0.6726 0.7950
Volume 347.3 Å³ per formula unit, formation energy -88.74 eV per formula unit

Ca2B5SiO14
Space group P2_1/c (No. 14), 88 atoms in the conventional cell
Cell: a = 13.337 Å, b = 9.096 Å, c = 8.637 Å, β = 103.90 °
Ca ×4 at 0.1140 0.3243 0.1466
Ca ×4 at 0.3876 0.6924 0.5457
Si ×4 at 0.1326 0.9400 0.0045
B ×4 at 0.0347 0.0268 0.2497
B ×4 at 0.3067 0.1120 0.0182
B ×4 at 0.4766 0.1631 0.1934
B ×4 at 0.3302 0.2503 0.2724
B ×4 at 0.1424 0.8554 0.4694
O ×4 at 0.0762 0.9773 0.8189
O ×4 at 0.1181 0.7724 0.0474
O ×4 at 0.0920 0.0478 0.1261
O ×4 at 0.2547 0.9704 0.0198
O ×4 at 0.0556 0.9010 0.3511
O ×4 at 0.4177 0.0803 0.0702
O ×4 at 0.2766 0.3282 0.3582
O ×4 at 0.2738 0.2153 0.1238
O ×4 at 0.4326 0.2105 0.3201
O ×4 at 0.5878 0.1354 0.2384
O ×4 at 0.5489 0.2845 0.1625
O ×4 at 0.2472 0.8733 0.4439
O ×4 at 0.2090 0.9615 0.5706
O ×4 at 0.0622 0.1656 0.3503
Volume 254.3 Å³ per formula unit, formation energy -55.10 eV per formula unit

Ca4SmB3O10
Space group Cm (No. 8), 36 atoms in the conventional cell
Cell: a = 8.059 Å, b = 15.989 Å, c = 3.561 Å, β = 101.38 °
Ca ×4 at 0.7343 0.8172 0.3386
Ca ×4 at 0.8583 0.6130 0.6707
Sm ×2 at 0.9992 0.0000 0.9980
B ×4 at 0.5477 0.6944 0.9147
B ×2 at 0.6232 0.0000 0.2971
O ×2 at 0.7980 0.0000 0.3947
O ×4 at 0.5373 0.9253 0.2489
O ×2 at 0.6739 0.5000 0.5796
O ×4 at 0.4083 0.6438 0.9154
O ×4 at 0.0311 0.7309 0.7202
O ×4 at 0.2046 0.8292 0.1127
Volume 224.9 Å³ per formula unit, formation energy -59.74 eV per formula unit

CaSnB2O6
Space group R-3 (No. 148), 30 atoms in the conventional cell
Cell: a = 4.845 Å, c = 16.012 Å
Ca ×3 at 0.0000 0.0000 0.0000
Sn ×3 at 0.3333 0.6667 0.1667
B ×6 at 0.6667 0.3333 0.0941
O ×18 at 0.6365 0.6007 0.0916
Volume 108.5 Å³ per formula unit, formation energy -27.55 eV per formula unit

Ca5TiSn4B10O30
Space group P-1 (No. 2), 50 atoms in the conventional cell
Cell: a = 4.836 Å, b = 5.995 Å, c = 18.820 Å, α = 96.81 °, β = 97.37 °, γ = 90.02 °
Ca ×2 at 0.4031 0.6016 0.8042
Ca ×2 at 0.2017 0.8019 0.4005
Ca ×1 at 0.0000 0.0000 0.0000
Ti ×1 at 0.5000 0.5000 0.0000
Sn ×2 at 0.1036 0.9010 0.1995
Sn ×2 at 0.6984 0.3012 0.3987
B ×2 at 0.9562 0.5240 0.9065
B ×2 at 0.7530 0.7261 0.5045
B ×2 at 0.3486 0.1267 0.7051
B ×2 at 0.5534 0.9234 0.1027
B ×2 at 0.1500 0.3291 0.3030
O ×2 at 0.2414 0.2154 0.2428
O ×2 at 0.8394 0.6142 0.4434
O ×2 at 0.4400 0.0135 0.6449
O ×2 at 0.0332 0.4133 0.8440
O ×2 at 0.6344 0.8014 0.0426
O ×2 at 0.2746 0.9492 0.1086
O ×2 at 0.8690 0.3460 0.3074
O ×2 at 0.4733 0.7446 0.5101
O ×2 at 0.0677 0.1422 0.7095
O ×2 at 0.6786 0.5422 0.9151
O ×2 at 0.7470 0.0373 0.1541
O ×2 at 0.3389 0.4405 0.3562
O ×2 at 0.9444 0.8377 0.5571
O ×2 at 0.5365 0.2388 0.7584
O ×2 at 0.1581 0.6333 0.9567
Volume 537.2 Å³ per formula unit, formation energy -141.22 eV per formula unit